## Relaxed crystal structures (calculated, ±5 kJ/mol per atom)

### Ir3Se8
Space group R-3 (No. 148), 33 atoms in the conventional cell
Cell: a = 8.410 Å, c = 10.292 Å
Ir ×9 at 0.1667 0.8333 0.3333
Se ×18 at 0.9202 0.5766 0.4592
Se ×6 at 0.0000 0.0000 0.3732
Volume 210.1 Å³ per formula unit, formation energy -373 kJ/mol

### Ni3MnN3
Space group P6_3/mmc (No. 194), 14 atoms in the conventional cell
Cell: a = 6.746 Å, c = 3.782 Å
Mn ×2 at 0.6667 0.3333 0.7500
Ni ×6 at 0.8448 0.6896 0.2500
N ×6 at 0.8201 0.6402 0.7500
Volume 74.5 Å³ per formula unit, formation energy 151 kJ/mol

### BaZnSe2O6
Space group Pc (No. 7), 40 atoms in the conventional cell
Cell: a = 4.749 Å, b = 23.735 Å, c = 7.357 Å, β = 130.02 °
Ba ×2 at 0.7813 0.0571 0.2922
Ba ×2 at 0.2175 0.4430 0.7078
Zn ×2 at 0.7531 0.3156 0.2911
Zn ×2 at 0.2467 0.1844 0.7098
Se ×2 at 0.8705 0.2896 0.7612
Se ×2 at 0.1325 0.7898 0.7405
Se ×2 at 0.7350 0.0921 0.7892
Se ×2 at 0.2635 0.4079 0.2105
O ×2 at 0.9823 0.4502 0.9726
O ×2 at 0.1505 0.2721 0.3628
O ×2 at 0.8487 0.2282 0.6356
O ×2 at 0.9431 0.3362 0.6160
O ×2 at 0.0560 0.1640 0.3843
O ×2 at 0.0166 0.0499 0.0273
O ×2 at 0.5483 0.0465 0.5619
O ×2 at 0.6184 0.6007 0.7032
O ×2 at 0.4503 0.4534 0.4380
O ×2 at 0.2847 0.2852 0.0306
O ×2 at 0.3795 0.8996 0.2966
O ×2 at 0.7184 0.2142 0.9687
Volume 158.8 Å³ per formula unit, formation energy -1649 kJ/mol

### Ca3V2O8
Space group C2/m (No. 12), 26 atoms in the conventional cell
Cell: a = 9.732 Å, b = 5.481 Å, c = 6.866 Å, β = 114.57 °
Ca ×4 at 0.3208 0.5000 0.4132
Ca ×2 at 0.0000 0.0000 0.0000
V ×4 at 0.1036 0.5000 0.7907
O ×8 at 0.4976 0.2601 0.7030
O ×4 at 0.1812 0.5000 0.0594
O ×4 at 0.2580 0.0000 0.3055
Volume 166.6 Å³ per formula unit, formation energy -3779 kJ/mol

* * *

## Relaxed crystal structures (±1.2 kcal/mol per atom)

SmPdBi
Space group F-43m (No. 216), 12 atoms in the conventional cell
Cell: a = 6.679 Å
Sm ×4 at 0.7500 0.2500 0.2500
Bi ×4 at 0.7500 0.2500 0.7500
Pd ×4 at 0.0000 0.0000 0.0000
Volume 74.5 Å³ per formula unit, formation energy −75 kcal/mol

Na2Al4Ta4Si5S7O48
Space group P1 (No. 1), 210 atoms in the conventional cell
Cell: a = 8.464 Å, b = 14.747 Å, c = 21.901 Å, α = 89.83 °, β = 89.57 °, γ = 89.75 °
Na: neighbours 6 to 7 O at 2.26–2.90 Å
Ta: neighbours 6 O at 1.81–2.23 Å
Al: neighbours 4 to 6 O at 1.71–2.18 Å
Si: neighbours 4 O at 1.56–1.70 Å
S: neighbours 4 O at 1.42–1.52 Å
O: neighbours 0 to 1 Si at 1.56–1.70 Å, 0 to 1 Al at 1.71–2.18 Å, 0 to 1 Na at 2.26–2.90 Å, 0 to 1 Ta at 1.81–2.23 Å, 0 to 1 S at 1.42–1.52 Å
Volume 911.3 Å³ per formula unit, formation energy −3968 kcal/mol